Crystal structures of Li2FeTi3O8 (calculated, from a machine-learned potential, ±2 kcal/mol)

1) P31c, 145.2 Å³ per formula unit, relative energy 9.8 kcal/mol; a = 5.876 Å, c = 9.711 Å
   Li: 4 O at 1.78–2.05 Å
   Ti: 6 O at 1.83–2.13 Å
   Fe: 6 O at 2.10–2.20 Å
   O: 2 to 3 Ti at 1.83–2.13 Å, 1 Li at 1.78–2.05 Å, 0 to 1 Fe at 2.10–2.20 Å
2) P2_13, 145.9 Å³ per formula unit, relative energy 0.0 kcal/mol; a = 8.357 Å
   Li: 4 to 6 O at 1.97–2.13 Å
   Ti: 6 O at 1.86–2.06 Å
   Fe: 4 O at 1.98 Å
   O: 2 to 3 Ti at 1.86–2.06 Å, 0 to 2 Li at 1.97–2.13 Å, 0 to 1 Fe at 1.98 Å
3) P1, 146.1 Å³ per formula unit, relative energy 11.4 kcal/mol; a = 5.875 Å, b = 5.906 Å, c = 5.908 Å, α = 120.0 °, β = 90.1 °, γ = 119.5 °
   Li: 4 to 6 O at 1.97–2.12 Å
   Ti: 6 O at 1.81–2.11 Å
   Fe: 4 O at 1.97–2.03 Å
   O: 2 to 3 Ti at 1.81–2.11 Å, 0 to 2 Li at 1.97–2.12 Å, 0 to 1 Fe at 1.97–2.03 Å
4) R32, 147.8 Å³ per formula unit, relative energy 8.2 kcal/mol; a = 5.898 Å, c = 14.721 Å
   Li: 4 O at 1.97–2.07 Å
   Ti: 6 O at 1.85–2.08 Å
   Fe: 6 O at 2.09 Å
   O: 2 to 3 Ti at 1.85–2.08 Å, 1 Li at 1.97–2.07 Å, 0 to 1 Fe at 2.09 Å
5) P4_32_12, 146.6 Å³ per formula unit, relative energy 2.7 kcal/mol; a = 8.362 Å, c = 8.387 Å
   Li: 4 O at 1.97–2.00 Å
   Ti: 6 O at 1.90–2.03 Å
   Fe: 6 O at 2.07–2.14 Å
   O: 2 to 3 Ti at 1.90–2.03 Å, 1 Li at 1.97–2.00 Å, 0 to 1 Fe at 2.07–2.14 Å